## Relaxed crystal structures (computed, from a machine-learned potential, ±0.05 eV per atom)

MgZn
Space group P3m1 (No. 156), 6 atoms in the conventional cell
Cell: a = 3.071 Å, c = 13.628 Å
Mg ×1; neighbours 6 Zn at 2.86 Å, 6 Mg at 3.07 Å
Mg ×1; neighbours 3 Zn at 2.86 Å, 9 Mg at 3.07–3.18 Å
Mg ×1; neighbours 3 Zn at 2.85 Å, 9 Mg at 3.07–3.18 Å
Zn ×1; neighbours 6 Mg at 2.86 Å
Zn ×1; neighbours 3 Zn at 2.68 Å, 3 Mg at 2.85 Å
Zn ×1; neighbours 3 Zn at 2.68 Å, 3 Mg at 2.86 Å
Volume 37.1 Å³ per formula unit, formation energy 0.05 eV per formula unit

---

Pr2Mn4Co13
Space group R3m (No. 160), 57 atoms in the conventional cell
Cell: a = 8.475 Å, c = 12.409 Å
Pr ×3; neighbours 16 Co at 2.99–3.23 Å, 3 Mn at 3.21 Å, 4 Pr at 3.95–4.90 Å
Pr ×3; neighbours 15 Co at 3.03–3.22 Å, 4 Mn at 3.09–3.32 Å, 4 Pr at 3.95–4.90 Å
Mn ×9; neighbours 9 Co at 2.42–2.53 Å, 1 Mn at 2.67 Å, 2 Pr at 3.21–3.32 Å
Mn ×3; neighbours 10 Co at 2.37–2.70 Å, 3 Mn at 2.67 Å, 1 Pr at 3.09 Å
Co ×18; neighbours 3 Mn at 2.42–2.70 Å, 7 Co at 2.44–2.73 Å, 2 Pr at 3.03 Å
Co ×9; neighbours 6 Co at 2.42–2.65 Å, 3 Mn at 2.49–2.68 Å, 3 Pr at 3.06–3.22 Å
Co ×9; neighbours 7 Co at 2.42–2.67 Å, 2 Mn at 2.44 Å, 3 Pr at 3.03–3.23 Å
Co ×3; neighbours 4 Mn at 2.37–2.53 Å, 9 Co at 2.67–2.73 Å, 1 Pr at 2.99 Å
Volume 257.3 Å³ per formula unit, formation energy -0.52 eV per formula unit

---

ScMn6GaGe5
Space group P-6m2 (No. 187), 13 atoms in the conventional cell
Cell: a = 5.119 Å, c = 8.146 Å
Sc ×1; neighbours 8 Ge at 2.76–2.96 Å, 12 Mn at 3.25 Å
Mn ×6; neighbours 5 Ge at 2.49–2.67 Å, 1 Ga at 2.54 Å, 4 Mn at 2.55–2.57 Å, 2 Sc at 3.25 Å
Ga ×1; neighbours 6 Mn at 2.54 Å, 3 Ge at 2.96 Å
Ge ×1; neighbours 6 Mn at 2.49 Å, 3 Sc at 2.96 Å
Ge ×1; neighbours 6 Mn at 2.50 Å, 3 Sc at 2.96 Å
Ge ×2; neighbours 1 Ge at 2.62 Å, 6 Mn at 2.67 Å, 1 Sc at 2.76 Å
Ge ×1; neighbours 6 Mn at 2.54 Å, 3 Ga at 2.96 Å
Volume 184.9 Å³ per formula unit, formation energy -4.22 eV per formula unit

---

CsMg14CeO16
Space group Amm2 (No. 38), 64 atoms in the conventional cell
Cell: a = 3.992 Å, b = 13.618 Å, c = 13.232 Å
Cs ×2; neighbours 12 O at 2.61–3.95 Å
Ce ×2; neighbours 8 O at 2.32–2.81 Å
Mg ×4; neighbours 6 O at 2.00–2.30 Å
Mg ×4; neighbours 5 O at 1.99–2.39 Å
Mg ×4; neighbours 5 O at 2.00–2.30 Å
Mg ×4; neighbours 5 O at 2.00–2.14 Å
Mg ×4; neighbours 4 O at 2.02 Å
Mg ×2; neighbours 4 O at 2.15–2.20 Å
Mg ×4; neighbours 5 O at 2.01–2.32 Å
Mg ×2; neighbours 4 O at 2.10–2.14 Å
O ×4; neighbours 4 Mg at 2.01–2.30 Å, 1 Ce at 2.37 Å
O ×4; neighbours 5 Mg at 2.00–2.32 Å, 1 Cs at 2.85 Å
O ×4; neighbours 4 Mg at 2.02–2.14 Å, 1 Ce at 2.81 Å
O ×4; neighbours 4 Mg at 2.02–2.10 Å, 1 Cs at 2.61 Å
O ×2; neighbours 2 Mg at 1.99 Å, 2 Ce at 2.55 Å
O ×4; neighbours 5 Mg at 2.01–2.39 Å, 2 Cs at 3.95 Å
O ×2; neighbours 4 Mg at 2.02–2.14 Å, 2 Cs at 3.32 Å
O ×2; neighbours 2 Mg at 2.00 Å, 2 Ce at 2.32 Å
O ×4; neighbours 6 Mg at 2.00–2.30 Å
O ×2; neighbours 4 Mg at 2.01–2.15 Å, 2 Cs at 2.88 Å
Volume 359.7 Å³ per formula unit, formation energy -90.14 eV per formula unit


## Relaxed crystal structures (±0.05 eV/atom)

### YbNiIn2
Space group Cmcm (No. 63), 16 atoms in the conventional cell
Cell: a = 4.270 Å, b = 10.319 Å, c = 7.473 Å
Yb ×4 at 0.5000 0.4371 0.2500; neighbours 3 Ni at 2.90–3.11 Å, 10 In at 3.23–3.39 Å, 4 Yb at 3.96–4.27 Å
In ×8 at 0.0000 0.3525 0.5519; neighbours 3 Ni at 2.65–2.70 Å, 4 In at 2.96–3.14 Å, 5 Yb at 3.23–3.39 Å
Ni ×4 at 0.5000 0.2822 0.7500; neighbours 6 In at 2.65–2.70 Å, 3 Yb at 2.90–3.11 Å
Volume 82.3 Å³ per formula unit, formation energy -0.474 eV/atom

---

### Rh3Pt
Space group I4/mmm (No. 139), 8 atoms in the conventional cell
Cell: a = 3.816 Å, c = 7.644 Å
Pt ×2 at 0.0000 0.0000 0.0000; neighbours 12 Rh at 2.70 Å
Rh ×4 at 0.0000 0.5000 0.2500; neighbours 8 Rh at 2.70 Å, 4 Pt at 2.70 Å
Rh ×2 at 0.5000 0.5000 0.0000; neighbours 4 Pt at 2.70 Å, 8 Rh at 2.70 Å
Volume 55.7 Å³ per formula unit, formation energy -0.026 eV/atom

---

### AlH14B3N
Space group P2_1/c (No. 14), 152 atoms in the conventional cell
Cell: a = 10.792 Å, b = 11.007 Å, c = 14.376 Å, β = 128.11 °
Al ×4 at 0.6412 0.9271 0.3673; neighbours 6 H at 1.78–1.82 Å, 1 N at 1.98 Å, 3 B at 2.17–2.19 Å
Al ×4 at 0.1916 0.6666 0.4214; neighbours 6 H at 1.76–1.88 Å, 1 N at 1.95 Å, 3 B at 2.18–2.22 Å
B ×4 at 0.7139 0.0687 0.3049; neighbours 4 H at 1.19–1.26 Å, 1 Al at 2.17 Å
B ×4 at 0.8158 0.9188 0.5594; neighbours 4 H at 1.20–1.25 Å, 1 Al at 2.18 Å
B ×4 at 0.3835 0.9310 0.2556; neighbours 4 H at 1.20–1.24 Å, 1 Al at 2.19 Å
B ×4 at 0.2189 0.4698 0.4376; neighbours 4 H at 1.19–1.26 Å, 1 Al at 2.18 Å
B ×4 at 0.4344 0.7423 0.5384; neighbours 4 H at 1.20–1.25 Å, 1 Al at 2.22 Å
B ×4 at 0.9690 0.7025 0.3945; neighbours 4 H at 1.20–1.25 Å, 1 Al at 2.22 Å
H ×4 at 0.2958 0.8483 0.1998; neighbours 1 B at 1.20 Å
H ×4 at 0.7210 0.9566 0.2923; neighbours 1 B at 1.26 Å, 1 Al at 1.78 Å
H ×4 at 0.3402 0.5864 0.1402; neighbours 1 B at 1.25 Å, 1 Al at 1.78 Å
H ×4 at 0.3807 0.6092 0.2925; neighbours 1 B at 1.20 Å
H ×4 at 0.1539 0.6059 0.1341; neighbours 1 B at 1.19 Å
H ×4 at 0.6734 0.5260 0.2470; neighbours 1 B at 1.20 Å
H ×4 at 0.4715 0.8974 0.3606; neighbours 1 B at 1.24 Å, 1 Al at 1.80 Å
H ×4 at 0.4585 0.9454 0.2175; neighbours 1 B at 1.24 Å, 1 Al at 1.82 Å
H ×4 at 0.9353 0.6507 0.4494; neighbours 1 B at 1.20 Å
H ×4 at 0.8104 0.6754 0.0985; neighbours 1 B at 1.20 Å
H ×4 at 0.9118 0.5068 0.1259; neighbours 1 B at 1.20 Å
H ×4 at 0.3950 0.6636 0.4638; neighbours 1 B at 1.23 Å, 1 Al at 1.88 Å
H ×4 at 0.6567 0.9221 0.0180; neighbours 1 B at 1.19 Å
H ×4 at 0.8941 0.9096 0.0968; neighbours 1 B at 1.19 Å
H ×4 at 0.8831 0.7812 0.3262; neighbours 1 B at 1.20 Å
H ×4 at 0.5469 0.7955 0.1320; neighbours 1 B at 1.20 Å
H ×4 at 0.2355 0.5406 0.5130; neighbours 1 B at 1.26 Å, 1 Al at 1.76 Å
H ×4 at 0.1867 0.5304 0.3510; neighbours 1 B at 1.26 Å, 1 Al at 1.79 Å
H ×4 at 0.6594 0.6641 0.3202; neighbours 1 N at 1.03 Å
H ×4 at 0.0191 0.7485 0.2142; neighbours 1 N at 1.02 Å
H ×4 at 0.1257 0.8585 0.3060; neighbours 1 N at 1.02 Å
H ×4 at 0.2033 0.7639 0.2673; neighbours 1 N at 1.02 Å
H ×4 at 0.0982 0.7523 0.4696; neighbours 1 B at 1.25 Å, 1 Al at 1.80 Å
H ×4 at 0.3297 0.7450 0.0499; neighbours 1 B at 1.25 Å, 1 Al at 1.78 Å
H ×4 at 0.9813 0.6253 0.3382; neighbours 1 B at 1.24 Å, 1 Al at 1.85 Å
H ×4 at 0.4483 0.8383 0.5060; neighbours 1 B at 1.20 Å
H ×4 at 0.8450 0.8972 0.4896; neighbours 1 B at 1.25 Å, 1 Al at 1.81 Å
H ×4 at 0.6849 0.5321 0.0070; neighbours 1 B at 1.24 Å, 1 Al at 1.81 Å
N ×4 at 0.6452 0.7530 0.3340; neighbours 1 H at 1.03 Å, 1 Al at 1.98 Å
N ×4 at 0.1293 0.7693 0.2887; neighbours 3 H at 1.02 Å, 1 Al at 1.95 Å
Volume 168.0 Å³ per formula unit, formation energy -0.056 eV/atom